Crystal structures (calculated, ±0.05 eV per atom)

### InPO6
Space group Pbca (No. 61), 64 atoms in the conventional cell
Cell: a = 8.727 Å, b = 9.742 Å, c = 10.241 Å
In ×8 at 0.1099 0.2969 0.6087; neighbours 6 O at 2.05–2.52 Å
P ×8 at 0.4316 0.1319 0.6650; neighbours 4 O at 1.52–1.54 Å
O ×8 at 0.4335 0.1880 0.8049; neighbours 1 P at 1.53 Å, 1 In at 2.07 Å
O ×8 at 0.5428 0.2206 0.5835; neighbours 1 P at 1.54 Å, 1 In at 2.06 Å
O ×8 at 0.2683 0.1417 0.6103; neighbours 1 P at 1.53 Å, 1 In at 2.05 Å
O ×8 at 0.4830 0.9824 0.6613; neighbours 1 P at 1.52 Å, 1 In at 2.05 Å
O ×8 at 0.3355 0.0667 0.0261; neighbours 1 In at 2.52 Å
O ×8 at 0.2276 0.1381 0.3123; neighbours 1 In at 2.41 Å
Volume 108.8 Å³ per formula unit, formation energy -8.52 eV per formula unit

### Nd3Ga4Si2
Space group Imm2 (No. 44), 36 atoms in the conventional cell
Cell: a = 4.137 Å, b = 4.226 Å, c = 43.232 Å
Nd ×2 at 0.0000 0.0000 0.0418; neighbours 6 Ga at 3.16–3.18 Å, 6 Si at 3.19 Å, 8 Nd at 4.08–4.23 Å
Nd ×2 at 0.5000 0.5000 0.2091; neighbours 10 Ga at 3.17–3.22 Å, 2 Si at 3.20 Å, 8 Nd at 4.09–4.27 Å
Nd ×2 at 0.0000 0.0000 0.3767; neighbours 10 Ga at 3.17–3.22 Å, 2 Si at 3.18 Å, 8 Nd at 4.11–4.27 Å
Nd ×2 at 0.5000 0.0000 0.1231; neighbours 8 Ga at 3.16–3.21 Å, 4 Si at 3.16 Å, 8 Nd at 4.08–4.27 Å
Nd ×2 at 0.0000 0.5000 0.2908; neighbours 4 Si at 3.17 Å, 8 Ga at 3.19–3.21 Å, 8 Nd at 4.09–4.27 Å
Nd ×2 at 0.5000 0.0000 0.4589; neighbours 6 Si at 3.15–3.18 Å, 6 Ga at 3.19 Å, 8 Nd at 4.11–4.23 Å
Ga ×2 at 0.0000 0.0000 0.1796; neighbours 3 Ga at 2.42 Å, 6 Nd at 3.20–3.22 Å
Ga ×2 at 0.5000 0.5000 0.3473; neighbours 3 Ga at 2.42 Å, 6 Nd at 3.20–3.22 Å
Ga ×2 at 0.5000 0.5000 0.0686; neighbours 3 Si at 2.37–2.41 Å, 6 Nd at 3.16 Å
Ga ×2 at 0.0000 0.0000 0.2355; neighbours 1 Ga at 2.42 Å, 2 Si at 2.42 Å, 6 Nd at 3.17–3.19 Å
Ga ×2 at 0.5000 0.5000 0.4032; neighbours 2 Si at 2.41 Å, 1 Ga at 2.42 Å, 6 Nd at 3.17–3.21 Å
Ga ×2 at 0.0000 0.5000 0.1522; neighbours 1 Si at 2.38 Å, 2 Ga at 2.42 Å, 6 Nd at 3.21 Å
Ga ×2 at 0.5000 0.0000 0.3198; neighbours 1 Si at 2.39 Å, 2 Ga at 2.43 Å, 6 Nd at 3.21 Å
Ga ×2 at 0.0000 0.5000 0.4866; neighbours 3 Si at 2.37–2.42 Å, 6 Nd at 3.16–3.19 Å
Si ×2 at 0.0000 0.5000 0.0971; neighbours 3 Ga at 2.38–2.41 Å, 6 Nd at 3.16–3.19 Å
Si ×2 at 0.5000 0.0000 0.2645; neighbours 3 Ga at 2.39–2.42 Å, 6 Nd at 3.17–3.20 Å
Si ×2 at 0.0000 0.5000 0.4317; neighbours 3 Ga at 2.37–2.41 Å, 6 Nd at 3.18 Å
Si ×2 at 0.5000 0.5000 0.0138; neighbours 3 Ga at 2.37–2.42 Å, 6 Nd at 3.15–3.19 Å
Volume 189.0 Å³ per formula unit, formation energy -7.24 eV per formula unit

### Mn2PtC12O12
Space group P-1 (No. 2), 27 atoms in the conventional cell
Cell: a = 6.220 Å, b = 7.000 Å, c = 9.715 Å, α = 70.88 °, β = 85.55 °, γ = 87.19 °
Mn ×2 at 0.2118 0.1131 0.7273; neighbours 5 C at 1.81–1.86 Å, 1 Pt at 2.75 Å
Pt ×1 at 0.0000 0.0000 0.0000; neighbours 2 C at 1.90 Å, 2 Mn at 2.75 Å
C ×2 at 0.9647 0.2636 0.6616; neighbours 1 O at 1.14 Å, 1 Mn at 1.85 Å
C ×2 at 0.3581 0.1929 0.5501; neighbours 1 O at 1.15 Å, 1 Mn at 1.81 Å
C ×2 at 0.4398 0.9486 0.8145; neighbours 1 O at 1.14 Å, 1 Mn at 1.86 Å
C ×2 at 0.8874 0.2674 0.9625; neighbours 1 O at 1.14 Å, 1 Pt at 1.90 Å
C ×2 at 0.9091 0.1070 0.3008; neighbours 1 O at 1.14 Å, 1 Mn at 1.85 Å
C ×2 at 0.6891 0.6805 0.2146; neighbours 1 O at 1.14 Å, 1 Mn at 1.86 Å
O ×2 at 0.5461 0.7601 0.5608; neighbours 1 C at 1.15 Å
O ×2 at 0.9821 0.2396 0.3233; neighbours 1 C at 1.14 Å
O ×2 at 0.3752 0.4456 0.8198; neighbours 1 C at 1.14 Å
O ×2 at 0.1810 0.5720 0.0620; neighbours 1 C at 1.14 Å
O ×2 at 0.5835 0.8493 0.8645; neighbours 1 C at 1.14 Å
O ×2 at 0.8124 0.3545 0.6181; neighbours 1 C at 1.14 Å
Volume 398.4 Å³ per formula unit, formation energy -20.61 eV per formula unit

### LaPmIr2
Space group Fm-3m (No. 225), 16 atoms in the conventional cell
Cell: a = 7.043 Å
La ×4 at 0.0000 0.5000 0.0000; neighbours 8 Ir at 3.05 Å, 6 Pm at 3.52 Å, 12 La at 4.98 Å
Pm ×4 at 0.5000 0.5000 0.0000; neighbours 8 Ir at 3.05 Å, 6 La at 3.52 Å
Ir ×8 at 0.7500 0.7500 0.2500; neighbours 4 La at 3.05 Å, 4 Pm at 3.05 Å, 6 Ir at 3.52 Å
Volume 87.4 Å³ per formula unit, formation energy -2.00 eV per formula unit